## Relaxed crystal structure (computed, ±0.03 eV/atom)

K4Re6C6TeN6S7
Space group I2_13 (No. 199), 240 atoms in the conventional cell
Cell: a = 17.176 Å
K ×8 at 0.0041 0.9959 0.4959; neighbours 6 N at 2.81–2.84 Å, 1 Te at 4.24 Å
K ×12 at 0.2500 0.4373 0.0000; neighbours 4 N at 2.79–3.59 Å, 4 S at 3.32–3.56 Å
K ×12 at 0.7500 0.5650 0.0000; neighbours 4 N at 2.76–3.52 Å, 4 S at 3.29–3.56 Å
Re ×24 at 0.2148 0.6712 0.1842; neighbours 1 C at 2.11 Å, 3 S at 2.40 Å, 4 Re at 2.61–2.63 Å, 1 Te at 2.71 Å
Re ×24 at 0.7856 0.3270 0.8143; neighbours 1 C at 2.11 Å, 4 S at 2.39 Å, 4 Re at 2.59–2.61 Å
Te ×8 at 0.3618 0.6382 0.1382; neighbours 3 Re at 2.71 Å, 1 K at 4.24 Å
C ×24 at 0.1689 0.5864 0.1080; neighbours 1 N at 1.17 Å, 1 Re at 2.11 Å
C ×24 at 0.8274 0.4124 0.8922; neighbours 1 N at 1.17 Å, 1 Re at 2.11 Å
S ×24 at 0.7301 0.0860 0.7948; neighbours 3 Re at 2.40 Å, 2 K at 3.29–3.56 Å
S ×24 at 0.2709 0.9131 0.2048; neighbours 3 Re at 2.39 Å, 2 K at 3.32–3.56 Å
S ×8 at 0.6515 0.3485 0.8485; neighbours 3 Re at 2.40 Å
N ×24 at 0.1426 0.5409 0.0649; neighbours 1 C at 1.17 Å, 3 K at 2.79–3.52 Å
N ×24 at 0.8517 0.4579 0.9363; neighbours 1 C at 1.17 Å, 3 K at 2.76–3.59 Å
Volume 633.4 Å³ per formula unit, formation energy -0.445 eV/atom